## Relaxed crystal structure (calculated, ±0.05 eV/atom)

Ti2TcFe
Space group Fm-3m (No. 225), 16 atoms in the conventional cell
Cell: a = 6.066 Å
Ti ×8; neighbours 4 Fe at 2.63 Å, 4 Tc at 2.63 Å, 6 Ti at 3.03 Å
Fe ×4; neighbours 8 Ti at 2.63 Å, 6 Tc at 3.03 Å
Tc ×4; neighbours 8 Ti at 2.63 Å, 6 Fe at 3.03 Å
Volume 55.8 Å³ per formula unit, formation energy -0.393 eV/atom